# Crystal structure (computed, from a machine-learned potential, ±5 kJ/mol per atom)

CaZnSi
Space group F-43m (No. 216), 12 atoms in the conventional cell
Cell: a = 6.318 Å
Ca ×4 at 0.5000 0.0000 0.0000; neighbours 4 Zn at 2.74 Å, 6 Si at 3.16 Å
Zn ×4 at 0.2500 0.2500 0.2500; neighbours 4 Si at 2.74 Å, 4 Ca at 2.74 Å
Si ×4 at 0.0000 0.0000 0.0000; neighbours 4 Zn at 2.74 Å, 6 Ca at 3.16 Å
Volume 63.1 Å³ per formula unit, formation energy -57 kJ/mol